Lowest-energy products of mixtures of solids, 0 K (computed, machine-learned potential)

TcCl4 + FeCl2: no products of lower energy found
6 As2O5 + 20 Ce ⟶ 2 As + 5 CeAs2 + 15 CeO2   -132.60 ± 0.8 eV